# Reaction energies between solids at 0 K (computed)

3 Cs2Te + 2 AlBr3 ⟶ 6 CsBr + Al2Te3
Formation energies (eV): Cs2Te −3.675; AlBr3 −5.154; CsBr −4.146; Al2Te3 −2.827.
ΔE = 6×(−4.146) + 1×(−2.827) − 3×(−3.675) − 2×(−5.154) ≈ −6.37 ± 0.5 eV

3 LiBr + YN ⟶ Li3N + YBr3
Formation energies (eV): LiBr −3.573; YN −3.855; Li3N −1.739; YBr3 −8.644.
ΔE = 1×(−1.739) + 1×(−8.644) − 3×(−3.573) − 1×(−3.855) ≈ 4.19 ± 0.3 eV

Al2Te3 + 2 GaCl3 ⟶ 2 AlCl3 + Ga2Te3
Formation energies (eV): Al2Te3 −2.83; GaCl3 −5.41; AlCl3 −7.37; Ga2Te3 −2.04.
ΔE = 2×(−7.37) + 1×(−2.04) − 1×(−2.83) − 2×(−5.41) = −3.13 ± 0.4 eV

CaS + ZnCl2 ⟶ CaCl2 + ZnS
Formation energies (eV): CaS −4.93; ZnCl2 −4.35; CaCl2 −8.30; ZnS −2.09.
ΔE = 1×(−8.30) + 1×(−2.09) − 1×(−4.93) − 1×(−4.35) = −1.11 ± 0.11 eV

BeI2 + CdTe ⟶ BeTe + CdI2
Formation energies (eV): BeI2 −2.18; CdTe −1.06; BeTe −1.12; CdI2 −2.13.
ΔE = 1×(−1.12) + 1×(−2.13) − 1×(−2.18) − 1×(−1.06) = −0.01 ± 0.15 eV

2 CaSe + ZrF4 ⟶ 2 CaF2 + ZrSe2
Formation energies (eV): CaSe −4.63; ZrF4 −19.89; CaF2 −12.78; ZrSe2 −4.56.
ΔE = 2×(−12.78) + 1×(−4.56) − 2×(−4.63) − 1×(−19.89) = −0.97 ± 0.3 eV

3 ZnTe + 2 AlCl3 ⟶ 3 ZnCl2 + Al2Te3
Formation energies (eV): ZnTe −1.21; AlCl3 −7.37; ZnCl2 −4.35; Al2Te3 −2.83.
ΔE = 3×(−4.35) + 1×(−2.83) − 3×(−1.21) − 2×(−7.37) = 2.49 ± 0.4 eV

Cd3N2 + Ga2O3 ⟶ 3 CdO + 2 GaN
Formation energies (eV): Cd3N2 2.37; Ga2O3 −11.39; CdO −2.66; GaN −1.37.
ΔE = 3×(−2.66) + 2×(−1.37) − 1×(2.37) − 1×(−11.39) = −1.70 ± 0.3 eV